Crystal structure (calculated, ±0.05 eV per atom)

TbLu
Space group P-6m2 (No. 187), 2 atoms in the conventional cell
Cell: a = 3.537 Å, c = 5.617 Å
Tb ×1 at 0.6667 0.3333 0.0000; neighbours 6 Lu at 3.47 Å, 6 Tb at 3.54 Å
Lu ×1 at 0.0000 0.0000 0.5000; neighbours 6 Tb at 3.47 Å, 6 Lu at 3.54 Å
Volume 60.8 Å³ per formula unit, formation energy 0.02 eV per formula unit